Crystal structures (computed, from a machine-learned potential, ±5 kJ/mol per atom)

Na4MgCo2O6
Space group P1 (No. 1), 13 atoms in the conventional cell
Cell: a = 5.825 Å, b = 5.856 Å, c = 6.110 Å, α = 73.27 °, β = 72.91 °, γ = 69.31 °
Na ×1 at 0.2371 0.2974 0.3874
Na ×1 at 0.5980 0.8931 0.0149
Na ×1 at 0.0934 0.8628 0.1081
Na ×1 at 0.6858 0.8489 0.5021
Mg ×1 at 0.7163 0.3938 0.8454
Co ×1 at 0.7540 0.3316 0.3500
Co ×1 at 0.2249 0.6914 0.6476
O ×1 at 0.8750 0.5817 0.2382
O ×1 at 0.7001 0.1810 0.1590
O ×1 at 0.6934 0.1881 0.6519
O ×1 at 0.2812 0.8894 0.3723
O ×1 at 0.4175 0.6887 0.8352
O ×1 at 0.0045 0.5271 0.7003
Volume 182.4 Å³ per formula unit, formation energy -2004 kJ/mol

Mg14ZnB
Space group Amm2 (No. 38), 32 atoms in the conventional cell
Cell: a = 9.571 Å, b = 6.660 Å, c = 10.609 Å
Mg ×2 at 0.0000 0.5000 0.6566
Mg ×2 at 0.0000 0.0000 0.6631
Mg ×4 at 0.5000 0.2466 0.8676
Mg ×4 at 0.0000 0.2520 0.9185
Mg ×8 at 0.3015 0.2747 0.0963
Mg ×4 at 0.2485 0.5000 0.8345
Mg ×4 at 0.2529 0.0000 0.8471
Zn ×2 at 0.5000 0.5000 0.6555
B ×2 at 0.5000 0.0000 0.6978
Volume 338.1 Å³ per formula unit, formation energy 233 kJ/mol